Crystal structures (computed, ±0.03 eV/atom)

Li9Mn7O16
Space group C2 (No. 5), 64 atoms in the conventional cell
Cell: a = 11.405 Å, b = 5.619 Å, c = 8.690 Å, β = 90.42 °
Li ×4 at 0.1244 0.7415 0.2251
Li ×4 at 0.3726 0.7544 0.7673
Li ×2 at 0.0000 0.4982 0.5000
Li ×4 at 0.2469 0.4996 0.0013
Li ×2 at 0.0000 0.0027 0.5000
Li ×2 at 0.5000 0.9940 0.0000
Mn ×2 at 0.5000 0.5081 0.0000
Mn ×4 at 0.1236 0.7492 0.7587
Mn ×4 at 0.2499 0.0002 0.5001
Mn ×4 at 0.3775 0.7525 0.2390
O ×4 at 0.1187 0.7588 0.9733
O ×4 at 0.3632 0.7504 0.5034
O ×4 at 0.1185 0.2384 0.0019
O ×4 at 0.4895 0.0067 0.2546
O ×4 at 0.2387 0.5008 0.7561
O ×4 at 0.4910 0.4931 0.2560
O ×4 at 0.3660 0.2500 0.4738
O ×4 at 0.2396 0.0028 0.7535
Volume 278.5 Å³ per formula unit, formation energy -2.170 eV/atom

---

Li9Mn7O16
Space group P-1 (No. 2), 32 atoms in the conventional cell
Cell: a = 4.977 Å, b = 6.896 Å, c = 8.518 Å, α = 99.90 °, β = 93.64 °, γ = 101.37 °
Li ×2 at 0.2520 0.3140 0.6926
Li ×2 at 0.2508 0.5609 0.4365
Li ×2 at 0.7237 0.2163 0.8125
Li ×2 at 0.2613 0.0477 0.9407
Li ×1 at 0.5000 0.5000 0.0000
Mn ×2 at 0.0009 0.6124 0.8775
Mn ×2 at 0.0048 0.8722 0.6276
Mn ×2 at 0.5068 0.7357 0.7559
Mn ×1 at 0.5000 0.0000 0.5000
O ×2 at 0.1415 0.5941 0.6719
O ×2 at 0.1361 0.8520 0.4191
O ×2 at 0.6523 0.4752 0.7871
O ×2 at 0.6412 0.7253 0.5473
O ×2 at 0.1019 0.3708 0.9120
O ×2 at 0.1142 0.1344 0.1576
O ×2 at 0.6350 0.9725 0.2917
O ×2 at 0.6350 0.2259 0.0431
Volume 280.9 Å³ per formula unit, formation energy -2.185 eV/atom

---

Li5Mn3O8
Space group C2/m (No. 12), 32 atoms in the conventional cell
Cell: a = 10.081 Å, b = 5.627 Å, c = 5.041 Å, β = 111.33 °
Li ×4 at 0.2500 0.2500 0.0000
Li ×4 at 0.2465 0.5000 0.4893
Li ×2 at 0.5000 0.0000 0.0000
Mn ×2 at 0.0000 0.0000 0.0000
Mn ×4 at 0.0000 0.2532 0.5000
O ×8 at 0.1079 0.2404 0.2586
O ×4 at 0.1160 0.5000 0.7197
O ×4 at 0.1187 0.0000 0.7282
Volume 133.2 Å³ per formula unit, formation energy -2.175 eV/atom

Crystal structures (±0.03 eV per atom)

Li7Mn5O12
Space group C2/m (No. 12), 48 atoms in the conventional cell
Cell: a = 9.594 Å, b = 2.810 Å, c = 15.522 Å, β = 97.49 °
Li ×4 at 0.2625 0.5000 0.4277
Li ×4 at 0.2263 0.5000 0.7355
Li ×4 at 0.2442 0.0000 0.9152
Li ×2 at 0.5000 0.0000 0.5000
Mn ×4 at 0.0243 0.0000 0.3484
Mn ×4 at 0.4815 0.0000 0.8243
Mn ×2 at 0.5000 0.5000 0.0000
O ×4 at 0.1346 0.5000 0.3044
O ×4 at 0.1256 0.0000 0.4516
O ×4 at 0.0950 0.5000 0.6252
O ×4 at 0.0901 0.0000 0.7805
O ×4 at 0.1125 0.5000 0.9599
O ×4 at 0.1281 0.0000 0.1330
Volume 207.5 Å³ per formula unit, formation energy -52.13 eV per formula unit

---

Li3Mn2O5
Space group C2/m (No. 12), 40 atoms in the conventional cell
Cell: a = 21.659 Å, b = 2.805 Å, c = 5.698 Å, β = 97.51 °
Li ×2 at 0.0000 0.5000 0.0000
Li ×2 at 0.0000 0.5000 0.5000
Li ×4 at 0.0856 0.0000 0.7874
Li ×4 at 0.3100 0.0000 0.4034
Mn ×4 at 0.0902 0.0000 0.2959
Mn ×4 at 0.1958 0.5000 0.0946
O ×4 at 0.1890 0.0000 0.3234
O ×4 at 0.9052 0.5000 0.9336
O ×4 at 0.0970 0.5000 0.5239
O ×4 at 0.3006 0.5000 0.1342
O ×4 at 0.9919 0.0000 0.7445
Volume 85.8 Å³ per formula unit, formation energy -21.63 eV per formula unit

---

Li4Mn7O12
Space group P1 (No. 1), 69 atoms in the conventional cell
Cell: a = 5.147 Å, b = 9.855 Å, c = 13.464 Å, α = 79.37 °, β = 80.16 °, γ = 84.39 °
Li: neighbours 6 O at 1.92–2.47 Å
Mn: neighbours 6 O at 1.87–2.39 Å
O: neighbours 3 to 4 Mn at 1.87–2.39 Å, 1 to 3 Li at 1.92–2.47 Å
Volume 219.9 Å³ per formula unit, formation energy -48.45 eV per formula unit